Relaxed crystal structure (calculated, from a machine-learned potential, ±0.05 eV/atom)

Na4Al4H10O13
Space group P-42_1m (No. 113), 62 atoms in the conventional cell
Cell: a = 10.456 Å, c = 5.299 Å
Na ×4 at 0.6011 0.1011 0.9062; neighbours 6 O at 2.36–2.44 Å
Na ×4 at 0.3018 0.1982 0.1787; neighbours 7 O at 2.39–2.97 Å
Al ×8 at 0.8108 0.0932 0.3958; neighbours 4 O at 1.73–1.79 Å
H ×8 at 0.8441 0.0143 0.9857; neighbours 1 O at 0.97 Å
H ×4 at 0.5535 0.0535 0.3792; neighbours 1 O at 0.98 Å
H ×8 at 0.3109 0.0865 0.6852; neighbours 1 O at 1.00 Å
O ×2 at 0.5000 0.0000 0.2694; neighbours 2 H at 0.98 Å, 4 Na at 2.44–2.97 Å
O ×8 at 0.1889 0.0643 0.4970; neighbours 2 Al at 1.73 Å, 1 Na at 2.49 Å
O ×8 at 0.8133 0.0933 0.0576; neighbours 1 H at 0.97 Å, 1 Al at 1.79 Å, 2 Na at 2.36–2.52 Å
O ×4 at 0.3841 0.1159 0.7904; neighbours 2 H at 1.00 Å, 3 Na at 2.36–2.39 Å
O ×4 at 0.6672 0.1672 0.4887; neighbours 2 Al at 1.76 Å, 2 Na at 2.42–2.66 Å
Volume 289.6 Å³ per formula unit, formation energy -2.079 eV/atom

* * *

Relaxed crystal structure (±5 kJ/mol per atom)

### Na9Al2H27O21
Space group P-1 (No. 2), 118 atoms in the conventional cell
Cell: a = 8.554 Å, b = 11.251 Å, c = 11.520 Å, α = 74.46 °, β = 88.27 °, γ = 70.50 °
Na ×2 at 0.5810 0.9701 0.6396; neighbours 6 O at 2.27–2.65 Å
Na ×2 at 0.3914 0.7804 0.6157; neighbours 6 O at 2.31–2.46 Å
Na ×2 at 0.7955 0.6744 0.6348; neighbours 6 O at 2.32–2.46 Å
Na ×2 at 0.5692 0.4935 0.6287; neighbours 6 O at 2.34–2.49 Å
Na ×2 at 0.5962 0.9655 0.1326; neighbours 6 O at 2.33–2.54 Å
Na ×2 at 0.4056 0.7768 0.1188; neighbours 6 O at 2.26–2.58 Å
Na ×2 at 0.7985 0.6840 0.1320; neighbours 6 O at 2.26–2.50 Å
Na ×2 at 0.5963 0.4858 0.1222; neighbours 6 O at 2.34–2.54 Å
Na ×2 at 0.9979 0.6009 0.3802; neighbours 6 O at 2.33–2.57 Å
Al ×2 at 0.5883 0.7265 0.8741; neighbours 6 O at 1.89–1.99 Å
Al ×2 at 0.5967 0.7250 0.3762; neighbours 6 O at 1.89–1.99 Å
H ×2 at 0.8517 0.7612 0.8190; neighbours 1 O at 0.96 Å
H ×2 at 0.3075 0.8734 0.7905; neighbours 1 O at 0.96 Å
H ×2 at 0.3201 0.7199 0.9428; neighbours 1 O at 0.96 Å
H ×2 at 0.8597 0.5973 0.9749; neighbours 1 O at 0.96 Å
H ×2 at 0.6800 0.5378 0.8059; neighbours 1 O at 0.96 Å
H ×2 at 0.6754 0.8763 0.9407; neighbours 1 O at 0.96 Å
H ×2 at 0.8064 0.8370 0.3129; neighbours 1 O at 0.96 Å
H ×2 at 0.3219 0.8793 0.2818; neighbours 1 O at 0.97 Å
H ×2 at 0.3214 0.7255 0.4270; neighbours 1 O at 0.96 Å
H ×2 at 0.7614 0.4985 0.4609; neighbours 1 O at 0.96 Å
H ×2 at 0.7206 0.5515 0.2806; neighbours 1 O at 0.97 Å
H ×2 at 0.6934 0.8601 0.4677; neighbours 1 O at 0.96 Å
H ×2 at 0.9582 0.9046 0.8152; neighbours 1 O at 0.96 Å
H ×2 at 0.0118 0.9471 0.2685; neighbours 1 O at 0.96 Å
H ×2 at 0.9769 0.5262 0.8141; neighbours 1 O at 0.96 Å
H ×2 at 0.1112 0.0301 0.0337; neighbours 1 O at 0.97 Å
H ×2 at 0.1359 0.9449 0.9428; neighbours 1 O at 0.99 Å
H ×2 at 0.1380 0.7535 0.7735; neighbours 1 O at 0.98 Å
H ×2 at 0.1224 0.6279 0.7387; neighbours 1 O at 1.02 Å
H ×2 at 0.0353 0.8068 0.4345; neighbours 1 O at 1.01 Å
H ×2 at 0.0704 0.7400 0.5757; neighbours 1 O at 0.97 Å
H ×2 at 0.1212 0.0580 0.4843; neighbours 1 O at 0.97 Å
H ×2 at 0.1556 0.9486 0.4178; neighbours 1 O at 0.99 Å
H ×2 at 0.1370 0.6815 0.1666; neighbours 1 O at 0.97 Å
H ×2 at 0.1537 0.7595 0.2606; neighbours 1 O at 1.00 Å
H ×2 at 0.1285 0.5825 0.0232; neighbours 1 O at 0.99 Å
H ×2 at 0.0525 0.7400 0.9659; neighbours 1 O at 1.00 Å
O ×2 at 0.7432 0.7903 0.7800; neighbours 1 H at 0.96 Å, 1 Al at 1.89 Å, 2 Na at 2.27–2.33 Å
O ×2 at 0.4189 0.8692 0.7702; neighbours 1 H at 0.96 Å, 1 Al at 1.91 Å, 3 Na at 2.31–2.38 Å
O ×2 at 0.4324 0.6685 0.9732; neighbours 1 H at 0.96 Å, 1 Al at 1.90 Å, 3 Na at 2.29–2.37 Å
O ×2 at 0.7591 0.5766 0.9764; neighbours 1 H at 0.96 Å, 1 Al at 1.94 Å, 2 Na at 2.39–2.50 Å
O ×2 at 0.5887 0.6157 0.7685; neighbours 1 H at 0.96 Å, 1 Al at 1.96 Å, 4 Na at 2.39–2.45 Å
O ×2 at 0.6006 0.8344 0.9828; neighbours 1 H at 0.96 Å, 1 Al at 1.99 Å, 4 Na at 2.32–2.54 Å
O ×2 at 0.7663 0.7786 0.2855; neighbours 1 H at 0.96 Å, 1 Al at 1.93 Å, 3 Na at 2.26–2.40 Å
O ×2 at 0.4373 0.8669 0.2665; neighbours 1 H at 0.97 Å, 1 Al at 1.89 Å, 3 Na at 2.26–2.33 Å
O ×2 at 0.4289 0.6710 0.4658; neighbours 1 H at 0.96 Å, 1 Al at 1.91 Å, 3 Na at 2.33–2.38 Å
O ×2 at 0.7631 0.5717 0.4882; neighbours 1 H at 0.96 Å, 1 Al at 1.99 Å, 4 Na at 2.36–2.49 Å
O ×2 at 0.6089 0.6136 0.2705; neighbours 1 H at 0.97 Å, 1 Al at 1.95 Å, 4 Na at 2.34–2.54 Å
O ×2 at 0.6011 0.8292 0.4850; neighbours 1 H at 0.96 Å, 1 Al at 1.94 Å, 4 Na at 2.33–2.65 Å
O ×2 at 0.0602 0.8665 0.8654; neighbours 1 H at 0.96 Å
O ×2 at 0.1008 0.8790 0.3216; neighbours 1 H at 0.96 Å
O ×2 at 0.0373 0.5247 0.7425; neighbours 1 H at 0.96 Å, 3 Na at 2.32–2.38 Å
O ×2 at 0.1959 0.9766 0.9935; neighbours 2 H at 0.97–0.99 Å, 2 Na at 2.41–2.47 Å
O ×2 at 0.1883 0.6905 0.7270; neighbours 2 H at 0.98–1.02 Å, 2 Na at 2.46–2.50 Å
O ×2 at 0.9934 0.7567 0.5081; neighbours 2 H at 0.97–1.01 Å, 2 Na at 2.46–2.57 Å
O ×2 at 0.2028 0.9760 0.4798; neighbours 2 H at 0.97–0.99 Å, 2 Na at 2.41 Å
O ×2 at 0.2004 0.6748 0.2384; neighbours 2 H at 0.97–1.00 Å, 3 Na at 2.44–2.58 Å
O ×2 at 0.0445 0.6641 0.0323; neighbours 2 H at 0.99 Å, 1 Na at 2.34 Å
Volume 502.4 Å³ per formula unit, formation energy −8717 kJ/mol